Reaction energies between solids at 0 K (calculated)

RbBr + CsCl -> RbCl + CsBr
Formation energies (kcal/mol): RbBr -93; CsCl -106; RbCl -104; CsBr -96.
ΔE = 1×(-104) + 1×(-96) − 1×(-93) − 1×(-106) = -1 ± 0.7 kcal/mol

KBr + RbCl -> KCl + RbBr
Formation energies (kcal/mol): KBr -92; RbCl -104; KCl -104; RbBr -93.
ΔE = 1×(-104) + 1×(-93) − 1×(-92) − 1×(-104) = -1 ± 0.7 kcal/mol


3 CaBr2 + 2 LuF3 ⟶ 3 CaF2 + 2 LuBr3
Formation energies (kcal/mol): CaBr2 −160.6; LuF3 −402.3; CaF2 −294.6; LuBr3 −183.6.
ΔE = 3×(−294.6) + 2×(−183.6) − 3×(−160.6) − 2×(−402.3) ≈ 35 ± 3 kcal/mol

GaF3 + YN ⟶ GaN + YF3
Formation energies (kcal/mol): GaF3 −271.3; YN −88.9; GaN −31.5; YF3 −414.5.
ΔE = 1×(−31.5) + 1×(−414.5) − 1×(−271.3) − 1×(−88.9) ≈ −86 ± 5 kcal/mol

2 Nd2O3 + 3 HfS2 ⟶ 2 Nd2S3 + 3 HfO2
Formation energies (kcal/mol): Nd2O3 −431.8; HfS2 −123.1; Nd2S3 −279.2; HfO2 −268.2.
ΔE = 2×(−279.2) + 3×(−268.2) − 2×(−431.8) − 3×(−123.1) ≈ −130 ± 10 kcal/mol

2 GaF3 + Lu2S3 ⟶ Ga2S3 + 2 LuF3
Formation energies (kcal/mol): GaF3 −271; Lu2S3 −270; Ga2S3 −100; LuF3 −402.
ΔE = 1×(−100) + 2×(−402) − 2×(−271) − 1×(−270) = −92 ± 7 kcal/mol

3 BaCl2 + 2 YF3 ⟶ 3 BaF2 + 2 YCl3
Formation energies (kcal/mol): BaCl2 −206.76; YF3 −414.50; BaF2 −290.13; YCl3 −243.29.
ΔE = 3×(−290.13) + 2×(−243.29) − 3×(−206.76) − 2×(−414.50) ≈ 92 ± 3 kcal/mol

Ag2Se + CdBr2 ⟶ 2 AgBr + CdSe
Formation energies (kcal/mol): Ag2Se −9.9; CdBr2 −73.0; AgBr −22.4; CdSe −34.7.
ΔE = 2×(−22.4) + 1×(−34.7) − 1×(−9.9) − 1×(−73.0) ≈ 3 ± 4 kcal/mol


Li2S + MgI2 → 2 LiI + MgS
Formation energies (kJ/mol): Li2S -447.1; MgI2 -367.5; LiI -272.1; MgS -336.8.
ΔE = 2×(-272.1) + 1×(-336.8) − 1×(-447.1) − 1×(-367.5) ≈ -66 ± 13 kJ/mol

2 Li2S + HfO2 → 2 Li2O + HfS2
Formation energies (kJ/mol): Li2S -447; HfO2 -1122; Li2O -601; HfS2 -515.
ΔE = 2×(-601) + 1×(-515) − 2×(-447) − 1×(-1122) = 299 ± 20 kJ/mol


3 MgBr2 + 2 GaF3 → 3 MgF2 + 2 GaBr3   -3.34 ± 0.12 eV
2 CaCl2 + HfBr4 → 2 CaBr2 + HfCl4   -0.38 ± 0.08 eV
2 Li2Te + ZrBr4 → 4 LiBr + ZrTe2   -2.94 ± 0.3 eV
3 KBr + LaF3 → 3 KF + LaBr3   3.07 ± 0.07 eV


3 CdO + 2 AlBr3 ⟶ 3 CdBr2 + Al2O3   −200 ± 5 kcal/mol
2 Ga2Te3 + 3 ZrSe2 ⟶ 2 Ga2Se3 + 3 ZrTe2   26 ± 13 kcal/mol
3 MgS + Sc2Te3 ⟶ 3 MgTe + Sc2S3   2 ± 8 kcal/mol
3 SrF2 + 2 NdI3 ⟶ 3 SrI2 + 2 NdF3   −52 ± 3 kcal/mol
6 AgBr + Al2O3 ⟶ 3 Ag2O + 2 AlBr3   275 ± 7 kcal/mol
Zn3N2 + Ga2Se3 ⟶ 3 ZnSe + 2 GaN   −100 ± 8 kcal/mol
2 NaBr + Rb2O ⟶ Na2O + 2 RbBr   −38 ± 3 kcal/mol
6 ZnO + Zr3N4 ⟶ 2 Zn3N2 + 3 ZrO2   −23 ± 15 kcal/mol
ZrS2 + HfBr4 ⟶ ZrBr4 + HfS2   0 ± 4 kcal/mol
2 Ga2Te3 + Zr3N4 ⟶ 4 GaN + 3 ZrTe2   27 ± 13 kcal/mol


ZnTe + CdO = ZnO + CdTe
Formation energies (kcal/mol): ZnTe -28.0; CdO -61.4; ZnO -84.2; CdTe -24.5.
ΔE = 1×(-84.2) + 1×(-24.5) − 1×(-28.0) − 1×(-61.4) ≈ -19 ± 3 kcal/mol

3 Ag2S + Y2Se3 = 3 Ag2Se + Y2S3
Formation energies (kcal/mol): Ag2S -7.1; Y2Se3 -253.3; Ag2Se -9.9; Y2S3 -280.9.
ΔE = 3×(-9.9) + 1×(-280.9) − 3×(-7.1) − 1×(-253.3) ≈ -36 ± 10 kcal/mol

NdBr3 + GdCl3 = NdCl3 + GdBr3
Formation energies (kcal/mol): NdBr3 -201; GdCl3 -243; NdCl3 -248; GdBr3 -194.
ΔE = 1×(-248) + 1×(-194) − 1×(-201) − 1×(-243) = 2 ± 1.3 kcal/mol

3 K2S + 2 ScI3 = 6 KI + Sc2S3
Formation energies (kcal/mol): K2S -86.7; ScI3 -119.8; KI -78.6; Sc2S3 -255.4.
ΔE = 6×(-78.6) + 1×(-255.4) − 3×(-86.7) − 2×(-119.8) ≈ -227 ± 9 kcal/mol

3 BeI2 + 2 AlN = Be3N2 + 2 AlI3
Formation energies (kcal/mol): BeI2 -50.2; AlN -75.2; Be3N2 -143.6; AlI3 -72.4.
ΔE = 1×(-143.6) + 2×(-72.4) − 3×(-50.2) − 2×(-75.2) ≈ 13 ± 10 kcal/mol

2 K2O + ZrCl4 = 4 KCl + ZrO2
Formation energies (kcal/mol): K2O -83.7; ZrCl4 -236.2; KCl -104.4; ZrO2 -262.9.
ΔE = 4×(-104.4) + 1×(-262.9) − 2×(-83.7) − 1×(-236.2) ≈ -277 ± 4 kcal/mol

2 SrO + HfF4 = 2 SrF2 + HfO2
Formation energies (kcal/mol): SrO -141.77; HfF4 -463.94; SrF2 -294.42; HfO2 -268.22.
ΔE = 2×(-294.42) + 1×(-268.22) − 2×(-141.77) − 1×(-463.94) ≈ -110 ± 3 kcal/mol

3 BeO + Zn3N2 = Be3N2 + 3 ZnO
Formation energies (kcal/mol): BeO -146.0; Zn3N2 -5.5; Be3N2 -143.6; ZnO -84.2.
ΔE = 1×(-143.6) + 3×(-84.2) − 3×(-146.0) − 1×(-5.5) ≈ 47 ± 9 kcal/mol

Cd3N2 + 2 AlI3 = 3 CdI2 + 2 AlN
Formation energies (kcal/mol): Cd3N2 55; AlI3 -72; CdI2 -49; AlN -75.
ΔE = 3×(-49) + 2×(-75) − 1×(55) − 2×(-72) = -208 ± 10 kcal/mol

2 GaI3 + La2O3 = Ga2O3 + 2 LaI3
Formation energies (kcal/mol): GaI3 -54; La2O3 -428; Ga2O3 -263; LaI3 -161.
ΔE = 1×(-263) + 2×(-161) − 2×(-54) − 1×(-428) = -49 ± 5 kcal/mol